# Crystal structures (computed, machine-learned potential, ±5 kJ/mol per atom)

MgSi2
Space group P-1 (No. 2), 24 atoms in the conventional cell
Cell: a = 6.605 Å, b = 7.270 Å, c = 9.614 Å, α = 83.91 °, β = 87.54 °, γ = 82.20 °
Mg ×2 at 0.3344 0.6988 0.8203
Mg ×2 at 0.9147 0.3109 0.4825
Mg ×2 at 0.2211 0.0234 0.2948
Mg ×2 at 0.4759 0.3460 0.6344
Si ×2 at 0.1679 0.0080 0.9585
Si ×2 at 0.3034 0.3483 0.3837
Si ×2 at 0.6010 0.1067 0.4342
Si ×2 at 0.3686 0.7719 0.1027
Si ×2 at 0.1539 0.0841 0.7039
Si ×2 at 0.7133 0.7053 0.0268
Si ×2 at 0.2275 0.4883 0.1548
Si ×2 at 0.1123 0.4291 0.7658
Volume 56.8 Å³ per formula unit, formation energy 36 kJ/mol

---

Mg9Si5
Space group P1 (No. 1), 28 atoms in the conventional cell
Cell: a = 7.147 Å, b = 7.161 Å, c = 13.061 Å, α = 87.71 °, β = 78.27 °, γ = 60.82 °
Mg ×1 at 0.9178 0.6535 0.6268
Mg ×1 at 0.1099 0.2181 0.4860
Mg ×1 at 0.4085 0.8854 0.6237
Mg ×1 at 0.7270 0.0210 0.4704
Mg ×1 at 0.6684 0.3786 0.6363
Mg ×1 at 0.3934 0.5514 0.4591
Mg ×1 at 0.8994 0.9227 0.1644
Mg ×1 at 0.7960 0.7207 0.9392
Mg ×1 at 0.4462 0.1216 0.0714
Mg ×1 at 0.1817 0.9763 0.9516
Mg ×1 at 0.3771 0.7517 0.1426
Mg ×1 at 0.5470 0.4108 0.9402
Mg ×1 at 0.0744 0.5735 0.3158
Mg ×1 at 0.0077 0.3083 0.7835
Mg ×1 at 0.5787 0.8077 0.3131
Mg ×1 at 0.5168 0.0844 0.7898
Mg ×1 at 0.9346 0.4349 0.1359
Mg ×1 at 0.2271 0.6204 0.7835
Si ×1 at 0.2102 0.1595 0.2605
Si ×1 at 0.1389 0.9024 0.3522
Si ×1 at 0.9927 0.9758 0.6400
Si ×1 at 0.8849 0.0185 0.8373
Si ×1 at 0.4913 0.2272 0.3068
Si ×1 at 0.5860 0.6711 0.7920
Si ×1 at 0.6264 0.3282 0.1413
Si ×1 at 0.1812 0.3662 0.9411
Si ×1 at 0.3332 0.3037 0.6218
Si ×1 at 0.7435 0.6063 0.4735
Volume 285.0 Å³ per formula unit, formation energy -39 kJ/mol

---

Mg6Si5
Space group P1 (No. 1), 22 atoms in the conventional cell
Cell: a = 3.878 Å, b = 7.323 Å, c = 15.318 Å, α = 80.51 °, β = 88.18 °, γ = 87.10 °
Mg ×1 at 0.7133 0.0155 0.9275
Mg ×1 at 0.6704 0.5261 0.4896
Mg ×1 at 0.1400 0.6323 0.6297
Mg ×1 at 0.1847 0.3902 0.3496
Mg ×1 at 0.6824 0.4514 0.1654
Mg ×1 at 0.6911 0.5381 0.9398
Mg ×1 at 0.1791 0.2001 0.5727
Mg ×1 at 0.1710 0.8649 0.4282
Mg ×1 at 0.1938 0.7376 0.0398
Mg ×1 at 0.1908 0.3356 0.8244
Mg ×1 at 0.1893 0.2467 0.0343
Mg ×1 at 0.6862 0.9552 0.1398
Si ×1 at 0.6874 0.1651 0.4486
Si ×1 at 0.6448 0.8836 0.5534
Si ×1 at 0.9495 0.0579 0.7541
Si ×1 at 0.1633 0.1680 0.2160
Si ×1 at 0.6840 0.7160 0.3170
Si ×1 at 0.6709 0.3513 0.6706
Si ×1 at 0.6500 0.5870 0.7641
Si ×1 at 0.1974 0.7010 0.2193
Si ×1 at 0.6662 0.0684 0.3073
Si ×1 at 0.4944 0.9042 0.7050
Volume 214.2 Å³ per formula unit, formation energy 109 kJ/mol

---

MgSi2
Space group C2/m (No. 12), 24 atoms in the conventional cell
Cell: a = 11.319 Å, b = 3.671 Å, c = 10.337 Å, β = 90.17 °
Mg ×2 at 0.5000 0.5000 0.5000
Mg ×4 at 0.8393 0.0000 0.2155
Mg ×2 at 0.0000 0.5000 0.0000
Si ×4 at 0.5080 0.0000 0.2852
Si ×4 at 0.7148 0.0000 0.5622
Si ×4 at 0.8591 0.0000 0.7350
Si ×4 at 0.6935 0.5000 0.0416
Volume 53.7 Å³ per formula unit, formation energy 40 kJ/mol

---

Mg4Si7
Space group P1 (No. 1), 22 atoms in the conventional cell
Cell: a = 4.206 Å, b = 6.748 Å, c = 14.090 Å, α = 77.96 °, β = 89.91 °, γ = 89.66 °
Mg ×1 at 0.0701 0.1770 0.0493
Mg ×1 at 0.0685 0.2919 0.4911
Mg ×1 at 0.5709 0.0780 0.6507
Mg ×1 at 0.5673 0.5392 0.3460
Mg ×1 at 0.0699 0.6446 0.1560
Mg ×1 at 0.0676 0.6973 0.9297
Mg ×1 at 0.5673 0.5640 0.5824
Mg ×1 at 0.5700 0.0078 0.4216
Si ×1 at 0.5694 0.5001 0.0476
Si ×1 at 0.5712 0.8714 0.0349
Si ×1 at 0.5635 0.9703 0.8565
Si ×1 at 0.5665 0.3499 0.9083
Si ×1 at 0.0658 0.6910 0.4433
Si ×1 at 0.0725 0.8967 0.5612
Si ×1 at 0.0613 0.1666 0.8452
Si ×1 at 0.5708 0.9255 0.1998
Si ×1 at 0.0685 0.2706 0.2978
Si ×1 at 0.5668 0.6704 0.7936
Si ×1 at 0.0683 0.3326 0.6790
Si ×1 at 0.5689 0.2851 0.2011
Si ×1 at 0.0711 0.9111 0.2895
Si ×1 at 0.0676 0.6625 0.7117
Volume 195.5 Å³ per formula unit, formation energy 136 kJ/mol

---

Mg4Si3
Space group P1 (No. 1), 14 atoms in the conventional cell
Cell: a = 4.461 Å, b = 7.361 Å, c = 9.345 Å, α = 72.89 °, β = 88.17 °, γ = 76.18 °
Mg ×1 at 0.7968 0.2994 0.4041
Mg ×1 at 0.9050 0.9299 0.2264
Mg ×1 at 0.7893 0.2187 0.9245
Mg ×1 at 0.1914 0.5353 0.8052
Mg ×1 at 0.4669 0.8843 0.9621
Mg ×1 at 0.1367 0.5470 0.1307
Mg ×1 at 0.8423 0.8461 0.5573
Mg ×1 at 0.3099 0.1931 0.6485
Si ×1 at 0.2871 0.1879 0.0971
Si ×1 at 0.3792 0.0964 0.3712
Si ×1 at 0.5861 0.6522 0.2331
Si ×1 at 0.7057 0.4583 0.6410
Si ×1 at 0.9701 0.9142 0.8029
Si ×1 at 0.3833 0.7371 0.4459
Volume 142.3 Å³ per formula unit, formation energy 15 kJ/mol